# Polymorphs of FeH4PO6 (calculated, from a machine-learned potential, ±1.9 kcal/mol)

1) Pbca, 107.6 Å³ per formula unit, energy above the lowest 0.0 kcal/mol; a = 8.670 Å, b = 9.834 Å, c = 10.098 Å
   Fe: 6 O at 1.95–2.10 Å
   P: 4 O at 1.53 Å
   H: 1 O at 0.97–0.98 Å
   O: 0 to 1 P at 1.53 Å, 1 Fe at 1.95–2.10 Å, 0 to 2 H at 0.97–0.98 Å

2) P2_1/c, 112.0 Å³ per formula unit, energy above the lowest 0.5 kcal/mol; a = 5.240 Å, b = 9.955 Å, c = 9.868 Å, β = 119.5 °
   Fe: 6 O at 1.96–2.04 Å
   P: 4 O at 1.53 Å
   H: 1 O at 0.97 Å
   O: 0 to 1 P at 1.53 Å, 1 Fe at 1.96–2.04 Å, 0 to 2 H at 0.97 Å

# Polymorphs of FeH6PNO5 (±9 kJ/mol)

1) P1, 118.2 Å³ per formula unit, relative energy 0.0 kJ/mol; a = 5.614 Å, b = 8.799 Å, c = 9.575 Å, α = 89.9 °, β = 89.0 °, γ = 90.0 °
   Fe: 6 O at 2.00–2.39 Å
   P: 4 O at 1.52–1.56 Å
   H: 0 to 1 N at 1.02–1.04 Å, 0 to 1 O at 0.97 Å
   N: 4 H at 1.02–1.04 Å
   O: 0 to 1 P at 1.52–1.56 Å, 0 to 2 Fe at 2.00–2.39 Å, 0 to 2 H at 0.97 Å

2) Pc, 118.1 Å³ per formula unit, relative energy 0.1 kJ/mol; a = 4.779 Å, b = 17.571 Å, c = 7.374 Å, β = 130.3 °
   Fe: 6 O at 2.02–2.35 Å
   P: 4 O at 1.51–1.56 Å
   H: 0 to 1 N at 1.02–1.04 Å, 0 to 1 O at 0.97 Å
   N: 4 H at 1.02–1.04 Å
   O: 0 to 1 P at 1.51–1.56 Å, 0 to 2 Fe at 2.02–2.35 Å, 0 to 2 H at 0.97 Å

3) P2_1, 118.2 Å³ per formula unit, relative energy 0.3 kJ/mol; a = 5.619 Å, b = 4.778 Å, c = 8.801 Å, β = 90.0 °
   Fe: 6 O at 2.02–2.33 Å
   P: 4 O at 1.51–1.56 Å
   H: 0 to 1 N at 1.02–1.04 Å, 0 to 1 O at 0.97 Å
   N: 4 H at 1.02–1.04 Å
   O: 0 to 1 P at 1.51–1.56 Å, 0 to 2 Fe at 2.02–2.33 Å, 0 to 2 H at 0.97 Å